Relaxed crystal structures (computed, machine-learned potential, ±1.2 kcal/mol per atom)

### Cs2MnSnTe4
Space group Fddd (No. 70), 64 atoms in the conventional cell, origin choice 2
Cell: a = 6.751 Å, b = 14.988 Å, c = 25.725 Å
Cs ×16 at 0.8750 0.8750 0.6907; neighbours 8 Te at 3.89–4.08 Å, 3 Sn at 4.44–4.74 Å, 2 Mn at 4.44 Å, 4 Cs at 4.78–5.12 Å
Mn ×8 at 0.1250 0.1250 0.6250; neighbours 4 Te at 2.78 Å, 2 Sn at 3.38 Å, 4 Cs at 4.44 Å
Sn ×8 at 0.6250 0.1250 0.6250; neighbours 4 Te at 2.74 Å, 2 Mn at 3.38 Å, 6 Cs at 4.44–4.74 Å
Te ×32 at 0.1297 0.9760 0.4360; neighbours 1 Sn at 2.74 Å, 1 Mn at 2.78 Å, 4 Cs at 3.89–4.08 Å
Volume 325.4 Å³ per formula unit, formation energy -153 kcal/mol

### MgZnBi2TiO6
Space group P1 (No. 1), 11 atoms in the conventional cell
Cell: a = 5.710 Å, b = 5.777 Å, c = 5.835 Å, α = 75.55 °, β = 79.20 °, γ = 84.40 °
Mg ×1 at 0.9467 0.9330 0.2633; neighbours 4 O at 1.94–2.13 Å
Ti ×1 at 0.4923 0.4883 0.3379; neighbours 5 O at 1.73–2.07 Å
Zn ×1 at 0.9963 0.0220 0.6598; neighbours 1 O at 1.92 Å
Bi ×1 at 0.4666 0.0625 0.9935; neighbours 6 O at 2.19–2.75 Å
Bi ×1 at 0.0162 0.4791 0.9976; neighbours 4 O at 2.15–2.29 Å
O ×1 at 0.2716 0.2914 0.2247; neighbours 1 Ti at 2.07 Å, 2 Bi at 2.18–2.20 Å
O ×1 at 0.7294 0.2563 0.1968; neighbours 1 Ti at 2.02 Å, 1 Mg at 2.13 Å, 2 Bi at 2.15–2.56 Å
O ×1 at 0.1002 0.1086 0.9208; neighbours 1 Zn at 1.92 Å, 1 Mg at 2.07 Å, 2 Bi at 2.19–2.28 Å
O ×1 at 0.4548 0.4111 0.6481; neighbours 1 Ti at 1.73 Å, 1 Bi at 2.47 Å
O ×1 at 0.7508 0.6977 0.2182; neighbours 1 Ti at 1.92 Å, 1 Mg at 1.94 Å, 2 Bi at 2.29–2.75 Å
O ×1 at 0.2753 0.7500 0.2297; neighbours 1 Ti at 1.92 Å, 1 Mg at 2.06 Å, 1 Bi at 2.22 Å
Volume 182.8 Å³ per formula unit, formation energy -446 kcal/mol

### Y2USe3
Space group P-3m1 (No. 164), 6 atoms in the conventional cell
Cell: a = 4.024 Å, c = 10.049 Å
Y ×2 at 0.3333 0.6667 0.6704; neighbours 6 Se at 2.81–2.89 Å
U ×1 at 0.0000 0.0000 0.0000; neighbours 6 Se at 2.90 Å
Se ×2 at 0.3333 0.6667 0.1721; neighbours 3 Y at 2.81 Å, 3 U at 2.90 Å
Se ×1 at 0.0000 0.0000 0.5000; neighbours 6 Y at 2.89 Å
Volume 140.9 Å³ per formula unit, formation energy -256 kcal/mol
Same arrangement of atoms: MgMn2O3, MgZn2O3, NiMn2O3, Mn2CdTe3

### Mg14NbZn
Space group P-6m2 (No. 187), 16 atoms in the conventional cell
Cell: a = 6.278 Å, c = 9.984 Å
Mg ×3 at 0.9986 0.4993 0.0000; neighbours 10 Mg at 3.11–3.15 Å, 2 Zn at 3.14 Å
Mg ×3 at 0.0044 0.5022 0.5000; neighbours 10 Mg at 3.07–3.18 Å, 2 Nb at 3.14 Å
Mg ×6 at 0.1597 0.8403 0.2507; neighbours 10 Mg at 3.01–3.27 Å, 1 Nb at 3.03 Å, 1 Zn at 3.05 Å
Mg ×2 at 0.6667 0.3333 0.2531; neighbours 12 Mg at 3.07–3.14 Å
Nb ×1 at 0.0000 0.0000 0.5000; neighbours 12 Mg at 3.03–3.14 Å
Zn ×1 at 0.0000 0.0000 0.0000; neighbours 12 Mg at 3.05–3.14 Å
Volume 340.8 Å³ per formula unit, formation energy 26 kcal/mol
Same arrangement of atoms: RbMg14Al, NaMg14Cr, Mg14GaBi, CaMg14Bi

### CsInMo2O8
Space group Pnma (No. 62), 48 atoms in the conventional cell
Cell: a = 15.270 Å, b = 5.861 Å, c = 9.098 Å
Cs ×4 at 0.3809 0.2500 0.4553; neighbours 11 O at 2.98–3.38 Å
In ×4 at 0.1165 0.2500 0.3115; neighbours 6 O at 2.13 Å
Mo ×4 at 0.0318 0.2500 0.7061; neighbours 4 O at 1.72–1.79 Å
Mo ×4 at 0.2840 0.2500 0.0054; neighbours 4 O at 1.71–1.79 Å
O ×4 at 0.1300 0.2500 0.7981; neighbours 1 Mo at 1.72 Å, 2 Cs at 3.26 Å
O ×4 at 0.0473 0.2500 0.5147; neighbours 1 Mo at 1.76 Å, 1 In at 2.13 Å
O ×4 at 0.3681 0.2500 0.1289; neighbours 1 Mo at 1.71 Å, 1 Cs at 2.98 Å
O ×4 at 0.1828 0.2500 0.1051; neighbours 1 Mo at 1.79 Å, 1 In at 2.13 Å, 2 Cs at 3.38 Å
O ×8 at 0.2051 0.0009 0.3960; neighbours 1 Mo at 1.78 Å, 1 In at 2.13 Å, 1 Cs at 3.10 Å
O ×8 at 0.0292 0.5068 0.2317; neighbours 1 Mo at 1.79 Å, 1 In at 2.14 Å, 2 Cs at 3.20 Å
Volume 203.6 Å³ per formula unit, formation energy -576 kcal/mol

### NbMoAl6
Space group P4/mmm (No. 123), 8 atoms in the conventional cell
Cell: a = 3.804 Å, c = 8.452 Å
Nb ×1 at 0.5000 0.5000 0.5000; neighbours 12 Al at 2.69–2.86 Å, 4 Nb at 3.80 Å
Al ×1 at 0.5000 0.5000 0.0000; neighbours 4 Mo at 2.69 Å, 8 Al at 2.83 Å
Al ×1 at 0.0000 0.0000 0.5000; neighbours 4 Nb at 2.69 Å, 8 Al at 2.86 Å
Al ×4 at 0.0000 0.5000 0.2475; neighbours 8 Al at 2.69–2.86 Å, 2 Mo at 2.83 Å, 2 Nb at 2.86 Å
Mo ×1 at 0.0000 0.0000 0.0000; neighbours 12 Al at 2.69–2.83 Å, 4 Mo at 3.80 Å
Volume 122.3 Å³ per formula unit, formation energy -67 kcal/mol
Same arrangement of atoms: TiMoAl6, TiTaAl6